Crystal structures (calculated, from a machine-learned potential, ±1.2 kcal/mol per atom)

Mg14CuB
Space group P-6m2 (No. 187), 16 atoms in the conventional cell
Cell: a = 6.188 Å, c = 9.767 Å
Mg ×3 at 0.0008 0.5004 0.0000; neighbours 10 Mg at 3.02–3.10 Å, 2 Cu at 3.09 Å
Mg ×3 at 0.9963 0.4982 0.5000; neighbours 10 Mg at 3.01–3.13 Å
Mg ×6 at 0.1597 0.8403 0.2552; neighbours 10 Mg at 2.96–3.22 Å, 1 Cu at 3.02 Å
Mg ×2 at 0.6667 0.3333 0.2493; neighbours 12 Mg at 3.02–3.10 Å
Cu ×1 at 0.0000 0.0000 0.0000; neighbours 12 Mg at 3.02–3.09 Å
B ×1 at 0.0000 0.0000 0.5000
Volume 323.9 Å³ per formula unit, formation energy 71 kcal/mol

InHfPS2O12
Space group Cc (No. 9), 204 atoms in the conventional cell
Cell: a = 14.957 Å, b = 8.618 Å, c = 23.096 Å, β = 90.24 °
Hf ×4 at 0.0012 0.0015 0.6490; neighbours 6 O at 1.99–2.11 Å
Hf ×4 at 0.1678 0.5064 0.9785; neighbours 6 O at 2.00–2.10 Å
Hf ×4 at 0.3291 0.9845 0.3092; neighbours 6 O at 1.97–2.17 Å
In ×4 at 0.4978 0.4984 0.3556; neighbours 6 O at 2.01–2.16 Å
In ×4 at 0.1720 0.4966 0.6859; neighbours 6 O at 2.02–2.18 Å
In ×4 at 0.3253 0.0050 0.0176; neighbours 6 O at 2.01–2.17 Å
P ×4 at 0.3565 0.6332 0.2542; neighbours 4 O at 1.51–1.55 Å
P ×4 at 0.1708 0.2099 0.5863; neighbours 4 O at 1.50–1.55 Å
P ×4 at 0.1845 0.1507 0.9163; neighbours 4 O at 1.51–1.55 Å
S ×4 at 0.4976 0.2035 0.2481; neighbours 4 O at 1.45–1.48 Å
S ×4 at 0.1433 0.1410 0.2496; neighbours 4 O at 1.45–1.48 Å
S ×4 at 0.0260 0.6369 0.5837; neighbours 4 O at 1.44–1.48 Å
S ×4 at 0.3111 0.6420 0.5827; neighbours 4 O at 1.45–1.48 Å
S ×4 at 0.3329 0.7159 0.9151; neighbours 4 O at 1.45–1.48 Å
S ×4 at 0.4760 0.1449 0.9163; neighbours 4 O at 1.45–1.48 Å
O ×4 at 0.4998 0.3041 0.2982; neighbours 1 S at 1.45 Å, 1 In at 2.14 Å
O ×4 at 0.3934 0.5964 0.3136; neighbours 1 P at 1.51 Å, 1 In at 2.02 Å
O ×4 at 0.0976 0.1145 0.3039; neighbours 1 S at 1.45 Å, 1 In at 2.16 Å
O ×4 at 0.4748 0.7070 0.6955; neighbours 1 S at 1.48 Å, 1 Hf at 2.11 Å
O ×4 at 0.1115 0.9670 0.7042; neighbours 1 S at 1.48 Å, 1 Hf at 2.10 Å
O ×4 at 0.4298 0.3831 0.7080; neighbours 1 P at 1.54 Å, 1 Hf at 2.01 Å
O ×4 at 0.2002 0.3086 0.6370; neighbours 1 P at 1.51 Å, 1 In at 2.02 Å
O ×4 at 0.0553 0.5387 0.6314; neighbours 1 S at 1.45 Å, 1 In at 2.18 Å
O ×4 at 0.2417 0.6523 0.6266; neighbours 1 S at 1.46 Å, 1 In at 2.18 Å
O ×4 at 0.1544 0.6868 0.0325; neighbours 1 P at 1.55 Å, 1 Hf at 2.00 Å
O ×4 at 0.2762 0.4305 0.0294; neighbours 1 S at 1.47 Å, 1 Hf at 2.10 Å
O ×4 at 0.0892 0.3719 0.0347; neighbours 1 S at 1.48 Å, 1 Hf at 2.10 Å
O ×4 at 0.3596 0.8143 0.9634; neighbours 1 S at 1.46 Å, 1 In at 2.13 Å
O ×4 at 0.2164 0.0604 0.9683; neighbours 1 P at 1.51 Å, 1 In at 2.04 Å
O ×4 at 0.4092 0.1434 0.9617; neighbours 1 S at 1.45 Å, 1 In at 2.16 Å
O ×4 at 0.3302 0.1950 0.3609; neighbours 1 S at 1.47 Å, 1 Hf at 2.17 Å
O ×4 at 0.4380 0.9142 0.3614; neighbours 1 S at 1.48 Å, 1 Hf at 2.11 Å
O ×4 at 0.2419 0.8935 0.3628; neighbours 1 P at 1.55 Å, 1 Hf at 1.97 Å
O ×4 at 0.3949 0.4129 0.4115; neighbours 1 S at 1.45 Å, 1 In at 2.14 Å
O ×4 at 0.0117 0.2000 0.4094; neighbours 1 S at 1.45 Å, 1 In at 2.15 Å
O ×4 at 0.0873 0.8815 0.4043; neighbours 1 P at 1.51 Å, 1 In at 2.01 Å
O ×4 at 0.0813 0.1281 0.5992; neighbours 1 P at 1.54 Å, 1 Hf at 1.99 Å
O ×4 at 0.0261 0.8015 0.6024; neighbours 1 S at 1.48 Å, 1 Hf at 2.07 Å
O ×4 at 0.3849 0.5413 0.6027; neighbours 1 S at 1.48 Å, 1 Hf at 2.07 Å
O ×4 at 0.0838 0.3722 0.7419; neighbours 1 S at 1.45 Å, 1 In at 2.14 Å
O ×4 at 0.1297 0.7001 0.7310; neighbours 1 S at 1.45 Å, 1 In at 2.14 Å
O ×4 at 0.2786 0.4722 0.7403; neighbours 1 P at 1.51 Å, 1 In at 2.04 Å
O ×4 at 0.2420 0.6529 0.9253; neighbours 1 S at 1.48 Å, 1 Hf at 2.08 Å
O ×4 at 0.1959 0.3256 0.9271; neighbours 1 P at 1.54 Å, 1 Hf at 2.01 Å
O ×4 at 0.0509 0.5403 0.9317; neighbours 1 S at 1.48 Å, 1 Hf at 2.07 Å
O ×4 at 0.2421 0.9100 0.0760; neighbours 1 P at 1.50 Å, 1 In at 2.01 Å
O ×4 at 0.3470 0.2051 0.0709; neighbours 1 S at 1.45 Å, 1 In at 2.14 Å
O ×4 at 0.4373 0.9072 0.0654; neighbours 1 S at 1.44 Å, 1 In at 2.17 Å
O ×4 at 0.4270 0.0863 0.2556; neighbours 1 S at 1.47 Å, 1 Hf at 2.11 Å
O ×4 at 0.3280 0.8058 0.2557; neighbours 1 P at 1.55 Å, 1 Hf at 1.97 Å
O ×4 at 0.2396 0.1091 0.2577; neighbours 1 S at 1.48 Å, 1 Hf at 2.08 Å
Volume 248.1 Å³ per formula unit, formation energy -877 kcal/mol

BaSeO4
Space group Pnma (No. 62), 24 atoms in the conventional cell
Cell: a = 8.986 Å, b = 5.631 Å, c = 7.320 Å
Ba ×4 at 0.1815 0.7500 0.8416; neighbours 12 O at 2.69–3.45 Å
Se ×4 at 0.0656 0.7500 0.3146; neighbours 4 O at 1.63–1.64 Å
O ×8 at 0.9187 0.0147 0.8168; neighbours 1 Se at 1.64 Å, 3 Ba at 2.80–2.97 Å
O ×4 at 0.4026 0.7500 0.0888; neighbours 1 Se at 1.63 Å, 3 Ba at 2.69–3.45 Å
O ×4 at 0.7034 0.7500 0.0396; neighbours 1 Se at 1.63 Å, 3 Ba at 2.80–3.12 Å
Volume 92.6 Å³ per formula unit, formation energy -278 kcal/mol

Li2Fe3WO8
Space group R-3m (No. 166), 42 atoms in the conventional cell
Cell: a = 5.934 Å, c = 14.750 Å
Li ×6 at 0.6667 0.3333 0.4676; neighbours 4 O at 1.97–2.00 Å
Fe ×9 at 0.8333 0.1667 0.6667; neighbours 6 O at 1.97–2.09 Å
W ×3 at 0.0000 0.0000 0.5000; neighbours 6 O at 1.93 Å
O ×6 at 0.6667 0.3333 0.6012; neighbours 3 Fe at 1.97 Å, 1 Li at 1.97 Å
O ×18 at 0.3004 0.1502 0.4212; neighbours 1 W at 1.93 Å, 1 Li at 2.00 Å, 2 Fe at 2.09 Å
Volume 150.0 Å³ per formula unit, formation energy -626 kcal/mol

Fe6O7F5
Space group P1 (No. 1), 18 atoms in the conventional cell
Cell: a = 4.576 Å, b = 5.494 Å, c = 7.578 Å, α = 84.80 °, β = 88.16 °, γ = 87.62 °
Fe ×1 at 0.5211 0.8298 0.6506; neighbours 3 O at 1.89–2.01 Å, 3 F at 2.02–2.07 Å
Fe ×1 at 0.5112 0.4853 0.0009; neighbours 5 O at 1.93–2.05 Å, 1 F at 2.09 Å
Fe ×1 at 0.4917 0.1695 0.3398; neighbours 4 O at 1.83–1.89 Å, 2 F at 2.08 Å
Fe ×1 at 0.0273 0.3472 0.6868; neighbours 3 O at 1.85–1.97 Å, 3 F at 1.98–2.10 Å
Fe ×1 at 0.9704 0.6544 0.3098; neighbours 3 O at 1.85–1.95 Å, 3 F at 1.95–2.18 Å
Fe ×1 at 0.9811 0.0107 0.0084; neighbours 3 O at 1.87–1.95 Å, 3 F at 1.99–2.03 Å
O ×1 at 0.8000 0.7048 0.0908; neighbours 3 Fe at 1.85–2.00 Å
O ×1 at 0.6997 0.2002 0.1233; neighbours 3 Fe at 1.87–1.93 Å
O ×1 at 0.6951 0.5397 0.7634; neighbours 3 Fe at 1.90–1.97 Å
O ×1 at 0.7033 0.8823 0.4244; neighbours 3 Fe at 1.89–1.95 Å
O ×1 at 0.3040 0.1371 0.5574; neighbours 3 Fe at 1.83–2.01 Å
O ×1 at 0.3004 0.4466 0.2447; neighbours 3 Fe at 1.83–2.05 Å
O ×1 at 0.1990 0.2889 0.9058; neighbours 3 Fe at 1.85–2.01 Å
F ×1 at 0.8027 0.3750 0.4481; neighbours 3 Fe at 1.95–2.10 Å
F ×1 at 0.7963 0.0399 0.7687; neighbours 3 Fe at 2.02–2.07 Å
F ×1 at 0.2913 0.8014 0.8902; neighbours 3 Fe at 2.03–2.09 Å
F ×1 at 0.2121 0.9435 0.2264; neighbours 3 Fe at 1.99–2.08 Å
F ×1 at 0.1932 0.6438 0.5604; neighbours 3 Fe at 1.98–2.18 Å
Volume 189.5 Å³ per formula unit, formation energy -796 kcal/mol

EuRh3B
Space group Pm-3m (No. 221), 5 atoms in the conventional cell
Cell: a = 4.182 Å
Eu ×1 at 0.5000 0.5000 0.5000; neighbours 12 Rh at 2.96 Å, 6 Eu at 4.18 Å
B ×1 at 0.0000 0.0000 0.0000; neighbours 6 Rh at 2.09 Å
Rh ×3 at 0.5000 0.0000 0.0000; neighbours 2 B at 2.09 Å, 4 Eu at 2.96 Å, 8 Rh at 2.96 Å
Volume 73.2 Å³ per formula unit, formation energy -60 kcal/mol